Crystal structures (calculated, ±3 kJ/mol per atom)

### Li3Fe3TiO8
Space group P1 (No. 1), 30 atoms in the conventional cell
Cell: a = 5.499 Å, b = 6.462 Å, c = 10.073 Å, α = 90.05 °, β = 90.11 °, γ = 90.04 °
Li ×1 at 0.0865 0.3781 0.5039
Li ×1 at 0.0840 0.3826 0.0018
Li ×1 at 0.4167 0.8708 0.7556
Li ×1 at 0.5767 0.1217 0.5014
Li ×1 at 0.5733 0.1258 0.0036
Li ×1 at 0.9112 0.6272 0.2562
Ti ×1 at 0.9179 0.1244 0.7512
Ti ×1 at 0.9143 0.1251 0.2507
Fe ×1 at 0.0916 0.8658 0.5027
Fe ×1 at 0.0874 0.8675 0.0022
Fe ×1 at 0.4163 0.3792 0.7493
Fe ×1 at 0.4185 0.3810 0.2492
Fe ×1 at 0.5887 0.6262 0.5000
Fe ×1 at 0.5853 0.6295 0.9999
O ×1 at 0.0707 0.9012 0.8150
O ×1 at 0.0441 0.8929 0.3167
O ×1 at 0.0953 0.3400 0.8094
O ×1 at 0.0887 0.3551 0.3035
O ×1 at 0.4299 0.3851 0.5644
O ×1 at 0.4289 0.3882 0.0643
O ×1 at 0.4145 0.8630 0.5569
O ×1 at 0.4118 0.8679 0.0379
O ×1 at 0.5460 0.6137 0.8178
O ×1 at 0.5754 0.6040 0.3173
O ×1 at 0.5985 0.1393 0.8041
O ×1 at 0.6082 0.1559 0.3091
O ×1 at 0.9177 0.6318 0.5373
O ×1 at 0.9118 0.6362 0.0571
O ×1 at 0.9334 0.1121 0.5685
O ×1 at 0.9253 0.1126 0.0679
Volume 179.0 Å³ per formula unit, formation energy -3109 kJ/mol

### Sb3O2F5
Space group P2/c (No. 13), 40 atoms in the conventional cell
Cell: a = 13.109 Å, b = 5.895 Å, c = 8.991 Å, β = 107.25 °
Sb ×2 at 0.5000 0.0417 0.7500
Sb ×4 at 0.2913 0.4369 0.8790
Sb ×2 at 0.0000 0.3856 0.7500
Sb ×4 at 0.1383 0.0418 0.5834
O ×4 at 0.1612 0.2630 0.7787
O ×4 at 0.0068 0.1672 0.9230
F ×4 at 0.1387 0.8037 0.7343
F ×4 at 0.5384 0.2647 0.9141
F ×4 at 0.2039 0.4560 0.5123
F ×4 at 0.3489 0.1328 0.7654
F ×4 at 0.6572 0.7740 0.9505
Volume 165.9 Å³ per formula unit, formation energy -2048 kJ/mol